Reactions of solids, 0 K (computed)

3 RbCl + NdI3 → 3 RbI + NdCl3   -33 ± 1.7 kcal/mol
Na2Te + MgSe → Na2Se + MgTe   10 ± 3 kcal/mol
3 SrI2 + Lu2O3 → 3 SrO + 2 LuI3   173 ± 5 kcal/mol
Li2Se + 2 NaCl → 2 LiCl + Na2Se   14 ± 5 kcal/mol
CaO + BaI2 → CaI2 + BaO   37 ± 1.9 kcal/mol
2 Na2S + HfF4 → 4 NaF + HfS2   -32 ± 6 kcal/mol
6 CsCl + Sc2S3 → 3 Cs2S + 2 ScCl3   178 ± 9 kcal/mol
6 CaF2 + Zr3N4 → 2 Ca3N2 + 3 ZrF4   469 ± 20 kcal/mol
ScBr3 + LuF3 → ScF3 + LuBr3   -6 ± 1.3 kcal/mol
Rb2Te + ZnF2 → 2 RbF + ZnTe   -29 ± 4 kcal/mol

GaF3 + ScCl3 = GaCl3 + ScF3   -21 ± 1.3 kcal/mol
6 CdBr2 + Zr3N4 = 2 Cd3N2 + 3 ZrBr4   319 ± 20 kcal/mol
3 SrBr2 + La2Te3 = 3 SrTe + 2 LaBr3   17 ± 10 kcal/mol
3 BeTe + Nd2S3 = 3 BeS + Nd2Te3   -27 ± 8 kcal/mol

2 Ag2S + HfBr4 = 4 AgBr + HfS2   -123 ± 20 kJ/mol
3 KCl + LaN = K3N + LaCl3   693 ± 30 kJ/mol
3 SrCl2 + 2 ScN = Sr3N2 + 2 ScCl3   1149 ± 40 kJ/mol
3 SrBr2 + Nd2Se3 = 3 SrSe + 2 NdBr3   132 ± 40 kJ/mol
6 AgCl + Al2O3 = 3 Ag2O + 2 AlCl3   924 ± 30 kJ/mol
Li2Se + BaBr2 = 2 LiBr + BaSe   17 ± 17 kJ/mol
2 AlF3 + Nd2O3 = Al2O3 + 2 NdF3   -246 ± 20 kJ/mol
3 BeI2 + Al2S3 = 3 BeS + 2 AlI3   -110 ± 30 kJ/mol

3 BeI2 + Al2O3 -> 3 BeO + 2 AlI3   -123 ± 20 kJ/mol
3 ZnF2 + Sc2Te3 -> 3 ZnTe + 2 ScF3   -649 ± 40 kJ/mol
BeO + BaF2 -> BeF2 + BaO   237 ± 8 kJ/mol
3 BaCl2 + La2Se3 -> 3 BaSe + 2 LaCl3   169 ± 40 kJ/mol